Reactions of solids, 0 K (computed)

4 CsBr + ZrS2 → 2 Cs2S + ZrBr4   685 ± 20 kJ/mol
2 Nd2S3 + 3 ZrCl4 → 4 NdCl3 + 3 ZrS2   -362 ± 60 kJ/mol
3 MgTe + 2 LaF3 → 3 MgF2 + La2Te3   -192 ± 40 kJ/mol